Relaxed crystal structures (computed, machine-learned potential, ±5 kJ/mol per atom)

### Be3P2
Space group Pn-3m (No. 224), 10 atoms in the conventional cell, origin choice 2
Cell: a = 5.062 Å
Be ×6 at 0.2500 0.2500 0.7500; neighbours 4 P at 2.19 Å
P ×4 at 0.0000 0.0000 0.5000; neighbours 6 Be at 2.19 Å
Volume 64.8 Å³ per formula unit, formation energy -80 kJ/mol

### Li4FeP2O9
Space group C2/m (No. 12), 64 atoms in the conventional cell
Cell: a = 14.238 Å, b = 6.567 Å, c = 6.949 Å, β = 91.28 °
Li ×4 at 0.0000 0.7586 0.5000; neighbours 6 O at 2.04–2.41 Å
Li ×4 at 0.5990 0.5000 0.7337; neighbours 5 O at 1.80–2.20 Å
Li ×4 at 0.8733 0.5000 0.8037; neighbours 5 O at 1.80–2.42 Å
Li ×4 at 0.7500 0.7500 0.0000; neighbours 6 O at 2.10–2.43 Å
Fe ×4 at 0.7500 0.2500 0.5000; neighbours 6 O at 1.78–2.00 Å
P ×4 at 0.6252 0.5000 0.2041; neighbours 4 O at 1.50–1.57 Å
P ×4 at 0.6011 0.0000 0.7442; neighbours 4 O at 1.50–1.57 Å
O ×4 at 0.7639 0.0000 0.4073; neighbours 2 Fe at 1.78 Å, 2 Li at 2.20–2.42 Å
O ×8 at 0.8167 0.8047 0.7393; neighbours 1 P at 1.57 Å, 1 Fe at 1.93 Å, 2 Li at 2.10–2.20 Å
O ×4 at 0.9649 0.0000 0.6842; neighbours 1 P at 1.51 Å, 3 Li at 1.93–2.10 Å
O ×4 at 0.6238 0.5000 0.9884; neighbours 1 P at 1.50 Å, 3 Li at 1.80–2.43 Å
O ×4 at 0.5045 0.0000 0.2548; neighbours 1 P at 1.50 Å, 3 Li at 1.80–2.41 Å
O ×8 at 0.6276 0.1933 0.6248; neighbours 1 P at 1.57 Å, 1 Fe at 2.00 Å, 2 Li at 2.04–2.19 Å
O ×4 at 0.6564 0.0000 0.9339; neighbours 1 P at 1.52 Å, 3 Li at 1.88–2.16 Å
Volume 162.4 Å³ per formula unit, formation energy -3662 kJ/mol